Crystal structures (computed, ±0.05 eV per atom)

NaHg2Pb
Space group Amm2 (No. 38), 8 atoms in the conventional cell
Cell: a = 4.803 Å, b = 3.385 Å, c = 12.249 Å
Na ×2; neighbours 7 Hg at 3.16–3.30 Å, 2 Na at 3.38 Å, 4 Pb at 3.52 Å
Hg ×2; neighbours 2 Hg at 2.93 Å, 3 Pb at 3.09–3.47 Å, 4 Na at 3.16 Å
Hg ×2; neighbours 2 Hg at 2.93 Å, 4 Pb at 3.23 Å, 3 Na at 3.29 Å
Pb ×2; neighbours 7 Hg at 3.09–3.47 Å, 2 Pb at 3.38 Å, 4 Na at 3.52 Å
Volume 99.6 Å³ per formula unit, formation energy -0.56 eV per formula unit

RbVP2O8
Space group P-1 (No. 2), 36 atoms in the conventional cell
Cell: a = 7.277 Å, b = 8.619 Å, c = 9.213 Å, α = 64.75 °, β = 67.73 °, γ = 67.58 °
Rb ×2; neighbours 11 O at 2.72–3.72 Å
Rb ×1; neighbours 12 O at 2.94–3.53 Å
V ×2; neighbours 6 O at 1.78–1.92 Å
V ×1; neighbours 6 O at 1.78–1.93 Å
P ×2; neighbours 4 O at 1.47–1.59 Å
P ×2; neighbours 4 O at 1.47–1.59 Å
P ×2; neighbours 4 O at 1.47–1.59 Å
O ×2; neighbours 1 P at 1.55 Å, 1 V at 1.93 Å, 1 Rb at 3.21 Å
O ×2; neighbours 1 P at 1.59 Å, 1 V at 1.82 Å, 1 Rb at 3.53 Å
O ×2; neighbours 1 P at 1.47 Å, 2 Rb at 2.90–2.95 Å
O ×2; neighbours 1 P at 1.56 Å, 1 V at 1.92 Å, 3 Rb at 3.17–3.60 Å
O ×2; neighbours 1 P at 1.59 Å, 1 V at 1.78 Å, 1 Rb at 3.18 Å
O ×2; neighbours 1 P at 1.47 Å, 2 Rb at 2.72–3.06 Å
O ×2; neighbours 1 P at 1.53 Å, 1 V at 1.87 Å
O ×2; neighbours 1 P at 1.55 Å, 1 V at 1.89 Å, 1 Rb at 3.21 Å
O ×2; neighbours 1 P at 1.47 Å, 2 Rb at 2.72–2.94 Å
O ×2; neighbours 1 P at 1.54 Å, 1 V at 1.88 Å, 1 Rb at 2.98 Å
O ×2; neighbours 1 P at 1.59 Å, 1 V at 1.78 Å, 2 Rb at 3.65–3.72 Å
O ×2; neighbours 1 P at 1.54 Å, 1 V at 1.88 Å, 1 Rb at 2.85 Å
Volume 155.6 Å³ per formula unit, formation energy -28.53 eV per formula unit

Sr2CuBr2O2
Space group I4/mmm (No. 139), 14 atoms in the conventional cell
Cell: a = 3.976 Å, c = 17.071 Å
Sr ×4; neighbours 4 O at 2.59 Å, 5 Br at 3.13–3.85 Å
Cu ×2; neighbours 4 O at 1.99 Å, 2 Br at 3.03 Å
Br ×4; neighbours 1 Cu at 3.03 Å, 5 Sr at 3.13–3.85 Å
O ×4; neighbours 2 Cu at 1.99 Å, 4 Sr at 2.59 Å
Volume 134.9 Å³ per formula unit, formation energy -15.77 eV per formula unit

CuH6N2Br
Space group C2/c (No. 15), 40 atoms in the conventional cell
Cell: a = 6.651 Å, b = 12.698 Å, c = 5.814 Å, β = 114.14 °
Cu ×4; neighbours 2 N at 1.90 Å
H ×8; neighbours 1 N at 1.02 Å
H ×8; neighbours 1 N at 1.02 Å
H ×8; neighbours 1 N at 1.02 Å
Br ×4
N ×8; neighbours 3 H at 1.02 Å, 1 Cu at 1.90 Å
Volume 112.0 Å³ per formula unit, formation energy -4.20 eV per formula unit

KVP2S7
Space group C2 (No. 5), 22 atoms in the conventional cell
Cell: a = 8.540 Å, b = 9.566 Å, c = 6.269 Å, β = 98.22 °
K ×2; neighbours 10 S at 3.36–3.83 Å
V ×2; neighbours 6 S at 2.43–2.47 Å
P ×4; neighbours 4 S at 2.01–2.13 Å
S ×2; neighbours 2 P at 2.13 Å, 2 K at 3.38 Å
S ×4; neighbours 1 P at 2.01 Å, 1 V at 2.47 Å, 1 K at 3.36 Å
S ×4; neighbours 1 P at 2.01 Å, 1 V at 2.45 Å, 2 K at 3.62–3.83 Å
S ×4; neighbours 1 P at 2.02 Å, 1 V at 2.43 Å, 1 K at 3.46 Å
Volume 253.5 Å³ per formula unit, formation energy -7.89 eV per formula unit

MnFeBiO5
Space group Pbam (No. 55), 32 atoms in the conventional cell
Cell: a = 7.475 Å, b = 8.592 Å, c = 5.729 Å
Mn ×4; neighbours 6 O at 1.89–1.92 Å, 1 Mn at 2.82 Å
Fe ×4; neighbours 5 O at 1.89–1.98 Å
Bi ×4; neighbours 8 O at 2.31–2.71 Å
O ×4; neighbours 2 Mn at 1.92 Å, 2 Bi at 2.36–2.43 Å
O ×4; neighbours 2 Fe at 1.98 Å, 2 Bi at 2.39 Å
O ×4; neighbours 1 Fe at 1.89 Å, 2 Mn at 1.89 Å
O ×8; neighbours 1 Mn at 1.89 Å, 1 Fe at 1.96 Å, 2 Bi at 2.31–2.71 Å
Volume 92.0 Å³ per formula unit, formation energy -13.03 eV per formula unit

MgFe4P12O36
Space group P1 (No. 1), 53 atoms in the conventional cell
Cell: a = 8.394 Å, b = 8.492 Å, c = 8.580 Å, α = 91.27 °, β = 90.44 °, γ = 91.16 °
Mg ×1; neighbours 6 O at 2.05–2.13 Å
Fe ×1; neighbours 6 O at 2.04–2.22 Å
Fe ×1; neighbours 6 O at 2.00–2.26 Å
Fe ×1; neighbours 6 O at 1.93–2.12 Å
Fe ×1; neighbours 6 O at 1.98–2.07 Å
P ×1; neighbours 4 O at 1.46–1.58 Å
P ×1; neighbours 4 O at 1.47–1.59 Å
P ×1; neighbours 4 O at 1.46–1.60 Å
P ×1; neighbours 4 O at 1.48–1.61 Å
P ×1; neighbours 4 O at 1.48–1.58 Å
P ×1; neighbours 4 O at 1.48–1.60 Å
P ×1; neighbours 4 O at 1.47–1.60 Å
P ×1; neighbours 4 O at 1.48–1.60 Å
P ×1; neighbours 4 O at 1.47–1.59 Å
P ×1; neighbours 4 O at 1.47–1.59 Å
P ×1; neighbours 4 O at 1.49–1.59 Å
P ×1; neighbours 4 O at 1.48–1.61 Å
O ×1; neighbours 1 P at 1.50 Å, 1 Mg at 2.07 Å, 1 Fe at 2.22 Å
O ×1; neighbours 2 P at 1.57–1.60 Å
O ×1; neighbours 1 P at 1.48 Å, 1 Fe at 2.06 Å
O ×1; neighbours 1 P at 1.49 Å, 1 Mg at 2.05 Å, 1 Fe at 2.17 Å
O ×1; neighbours 2 P at 1.58 Å
O ×1; neighbours 1 P at 1.49 Å, 1 Fe at 2.00 Å
O ×1; neighbours 1 P at 1.48 Å, 1 Fe at 2.00 Å
O ×1; neighbours 1 P at 1.48 Å, 1 Fe at 2.05 Å
O ×1; neighbours 1 P at 1.48 Å, 1 Fe at 1.94 Å
O ×1; neighbours 2 P at 1.58 Å
O ×1; neighbours 1 P at 1.47 Å, 1 Fe at 2.07 Å
O ×1; neighbours 1 P at 1.48 Å, 1 Fe at 2.00 Å
O ×1; neighbours 2 P at 1.59 Å
O ×1; neighbours 2 P at 1.58–1.60 Å
O ×1; neighbours 1 P at 1.49 Å, 1 Fe at 1.93 Å
O ×1; neighbours 1 P at 1.49 Å, 1 Fe at 2.05 Å
O ×1; neighbours 2 P at 1.59 Å
O ×1; neighbours 1 P at 1.49 Å, 1 Fe at 1.98 Å
O ×1; neighbours 1 P at 1.47 Å, 1 Fe at 2.11 Å
O ×1; neighbours 1 P at 1.49 Å, 1 Fe at 2.00 Å
O ×1; neighbours 1 P at 1.51 Å, 1 Mg at 2.07 Å, 1 Fe at 2.12 Å
O ×1; neighbours 2 P at 1.58–1.60 Å
O ×1; neighbours 2 P at 1.58 Å
O ×1; neighbours 1 P at 1.48 Å, 1 Fe at 2.03 Å
O ×1; neighbours 1 P at 1.47 Å, 1 Fe at 2.00 Å
O ×1; neighbours 1 P at 1.52 Å, 1 Fe at 2.11 Å, 1 Mg at 2.13 Å
O ×1; neighbours 1 P at 1.49 Å, 1 Fe at 2.02 Å
O ×1; neighbours 2 P at 1.59 Å
O ×1; neighbours 1 P at 1.51 Å, 1 Mg at 2.10 Å, 1 Fe at 2.26 Å
O ×1; neighbours 1 P at 1.50 Å, 1 Mg at 2.05 Å, 1 Fe at 2.15 Å
O ×1; neighbours 2 P at 1.58 Å
O ×1; neighbours 2 P at 1.59 Å
O ×1; neighbours 1 P at 1.47 Å, 1 Fe at 2.04 Å
O ×1; neighbours 1 P at 1.46 Å, 1 Fe at 2.04 Å
O ×1; neighbours 2 P at 1.58–1.61 Å
O ×1; neighbours 1 P at 1.46 Å, 1 Fe at 2.06 Å
Volume 611.3 Å³ per formula unit, formation energy -125.71 eV per formula unit

CuAs
Space group P6_3/mmc (No. 194), 4 atoms in the conventional cell
Cell: a = 3.824 Å, c = 4.957 Å
Cu ×2; neighbours 2 Cu at 2.48 Å, 6 As at 2.53 Å
As ×2; neighbours 6 Cu at 2.53 Å
Volume 31.4 Å³ per formula unit, formation energy 0.09 eV per formula unit
Same arrangement of atoms: CoSb, PtSb, PdSb, FeTe